## Reaction energies between solids at 0 K (calculated)

Zn3N2 + 2 AlCl3 ⟶ 3 ZnCl2 + 2 AlN   -106 ± 10 kcal/mol
3 MgTe + 2 LaI3 ⟶ 3 MgI2 + La2Te3   -4 ± 10 kcal/mol
3 MgO + 2 AlCl3 ⟶ 3 MgCl2 + Al2O3   -92 ± 5 kcal/mol
2 Cs2Se + ZrS2 ⟶ 2 Cs2S + ZrSe2   21 ± 6 kcal/mol
6 AgF + Sr3N2 ⟶ 2 Ag3N + 3 SrF2   -370 ± 13 kcal/mol
3 Cs2O + Gd2Se3 ⟶ 3 Cs2Se + Gd2O3   -215 ± 10 kcal/mol

* * *

## ZnRN2, R = Si, Ge, Sn and Pb, space group Pna2_1 (No. 33) (±1.2 kcal/mol per atom)

- ZnSiN2: a 5.234 Å, b 6.262 Å, c 5.009 Å, volume per formula unit 41.0 Å³, energy of formation -90 kcal/mol
- ZnGeN2: a 5.444 Å, b 6.431 Å, c 5.173 Å, volume per formula unit 45.3 Å³, energy of formation -33 kcal/mol
- ZnSnN2: a 5.834 Å, b 6.730 Å, c 5.451 Å, volume per formula unit 53.5 Å³, energy of formation -9 kcal/mol
- ZnPbN2: a 5.994 Å, b 6.874 Å, c 5.604 Å, volume per formula unit 57.7 Å³, energy of formation 40 kcal/mol

* * *

## Polymorphs of ZnN6 (±7 meV/atom)

1) C2, 97.6 Å³ per formula unit, energy above the lowest 3 meV/atom
   Zn: 4 N at 1.98–2.04 Å
   N: 1 to 2 N at 1.13–1.23 Å, 0 to 2 Zn at 1.98–2.04 Å
2) P2_1/c, 96.4 Å³ per formula unit, energy above the lowest 39 meV/atom
   Zn: 4 N at 1.97–2.09 Å
   N: 1 to 2 N at 1.14–1.23 Å, 0 to 2 Zn at 1.97–2.09 Å
3) P2_1/c, 95.9 Å³ per formula unit, energy above the lowest 0 meV/atom
   Zn: 4 N at 1.98–2.04 Å
   N: 1 to 2 N at 1.14–1.22 Å, 0 to 2 Zn at 1.98–2.04 Å
4) P3_221, 97.1 Å³ per formula unit, energy above the lowest 6 meV/atom
   Zn: 4 N at 1.99–2.02 Å
   N: 1 to 2 N at 1.13–1.23 Å, 0 to 2 Zn at 1.99–2.02 Å

* * *

## Polymorphs of ZnMnN2 (±0.6 kcal/mol)

A) Pc, 45.7 Å³ per formula unit, relative energy 0.0 kcal/mol
   Mn: 4 N at 1.78–1.80 Å
   Mn: 4 N at 1.95 Å
   Zn: 4 N at 2.04 Å
   Zn: 4 N at 2.02–2.04 Å
   N: 2 Mn at 1.79–1.95 Å, 2 Zn at 2.04 Å
   N: 2 Mn at 1.79–1.96 Å, 2 Zn at 2.04 Å
   N: 2 Mn at 1.78–1.95 Å, 2 Zn at 2.02 Å
   N: 2 Mn at 1.80–1.96 Å, 2 Zn at 2.03 Å

B) Pbca, 47.2 Å³ per formula unit, relative energy 7.8 kcal/mol
   Mn: 4 N at 1.81–1.85 Å, 2 Mn at 2.49–2.52 Å
   Mn: 4 N at 1.86–1.95 Å, 1 Mn at 2.52 Å
   Zn: 4 N at 2.01–2.07 Å
   Zn: 4 N at 1.99–2.07 Å
   N: 2 Mn at 1.81–1.95 Å, 2 Zn at 2.02–2.06 Å
   N: 2 Mn at 1.82–1.90 Å, 2 Zn at 1.99–2.04 Å
   N: 2 Mn at 1.82–1.85 Å, 2 Zn at 2.04–2.07 Å
   N: 2 Mn at 1.86–1.90 Å, 2 Zn at 2.01–2.07 Å

C) I-4, 45.2 Å³ per formula unit, relative energy 0.4 kcal/mol
   Mn: 4 N at 1.93 Å
   Mn: 4 N at 1.80 Å
   Zn: 4 N at 2.03 Å
   Zn: 4 N at 2.04 Å
   N: 2 Mn at 1.80–1.93 Å, 2 Zn at 2.03 Å

* * *

## Polymorphs of ZnN2O6 (±6 kJ/mol)

a) Pca2_1, 99.3 Å³ per formula unit, relative energy 1.9 kJ/mol
   Zn: 6 O at 2.07–2.22 Å
   N: 3 O at 1.24 Å
   O: 1 N at 1.24 Å, 1 Zn at 2.07–2.22 Å

b) Pa-3, 102.9 Å³ per formula unit, relative energy 0.0 kJ/mol
   Zn: 6 O at 2.11 Å
   N: 3 O at 1.25 Å
   O: 1 N at 1.25 Å, 1 Zn at 2.11 Å

* * *

## Polymorphs of ZnN6O16 (±7 meV/atom)

1) Pc, 316.8 Å³ per formula unit, energy above the lowest 0 meV/atom
   Zn: 6 O at 2.08–2.19 Å
   N: 1 to 2 N at 1.28–1.45 Å, 0 to 2 O at 1.19–1.28 Å
   O: 0 to 1 O at 1.21 Å, 0 to 1 N at 1.19–1.28 Å, 0 to 1 Zn at 2.08–2.19 Å
2) P1, 339.7 Å³ per formula unit, energy above the lowest 5 meV/atom
   Zn: 2 N at 1.97–2.04 Å, 2 to 3 O at 1.98–2.24 Å
   N: 1 to 2 N at 1.33–1.44 Å, 0 to 1 Zn at 1.97–2.04 Å, 0 to 2 O at 1.19–1.27 Å
   O: 0 to 1 O at 1.21 Å, 0 to 1 N at 1.19–1.27 Å, 0 to 1 Zn at 1.98–2.24 Å

* * *

## Lowest-energy products of mixtures of solids, 0 K

Zn3N2 + 2 Sr3N2 = 3 Sr2ZnN2   -3.52 ± 0.5 eV
Rb2Te + EuTe: no products of lower energy found
TiF4 + Re: no products of lower energy found
4 Mn3N2 + 12 Ca = 11 Mn + 3 Ca2N + Ca6MnN5   -10.51 ± 3 eV
GaCl3 + Hg: no products of lower energy found
4 ZnO + 5 Li2O = Li10Zn4O9   -0.27 ± 0.4 eV
SiI4 + BiI3: no products of lower energy found
VCl5 + RhCl3: no products of lower energy found
Ho2S3 + 2 Y = Ho + HoS + 2 YS   -1.72 ± 0.2 eV
4 TiS2 + Ru = RuS2 + 2 Ti2S3   -0.92 ± 0.4 eV

* * *

## Zn2LN3, L = V, Nb and Ta, space group Cmc2_1 (No. 36) (±1.2 kcal/mol per atom)

Zn2VN3: a 9.520 Å; b 5.594 Å; c 5.229 Å; volume per formula unit 69.6 Å³; energy of formation −59 kcal/mol. Zn2NbN3: a 9.822 Å; b 5.770 Å; c 5.346 Å; volume per formula unit 75.7 Å³; energy of formation −70 kcal/mol. Zn2TaN3: a 9.838 Å; b 5.759 Å; c 5.362 Å; volume per formula unit 75.9 Å³; energy of formation −82 kcal/mol.